# Crystal structures (computed, ±1.2 kcal/mol per atom)

Zn3CdSe4
Space group Amm2 (No. 38), 16 atoms in the conventional cell
Cell: a = 4.060 Å, b = 8.141 Å, c = 11.525 Å
Zn ×2; neighbours 4 Se at 2.46–2.49 Å
Zn ×4; neighbours 4 Se at 2.43–2.48 Å
Cd ×2; neighbours 4 Se at 2.58 Å
Se ×2; neighbours 2 Zn at 2.43 Å, 2 Cd at 2.58 Å
Se ×4; neighbours 3 Zn at 2.46 Å, 1 Cd at 2.59 Å
Se ×2; neighbours 4 Zn at 2.48 Å
Volume 190.5 Å³ per formula unit, formation energy -160 kcal/mol

Li2ErIn
Space group Fm-3m (No. 225), 16 atoms in the conventional cell
Cell: a = 6.755 Å
Li ×8; neighbours 4 Er at 2.93 Å, 4 In at 2.93 Å
Er ×4; neighbours 8 Li at 2.93 Å, 6 In at 3.38 Å
In ×4; neighbours 8 Li at 2.93 Å, 6 Er at 3.38 Å
Volume 77.1 Å³ per formula unit, formation energy -31 kcal/mol

BaCeO3
Space group Imma (No. 74), 20 atoms in the conventional cell
Cell: a = 6.182 Å, b = 8.717 Å, c = 6.246 Å
Ba ×4; neighbours 12 O at 2.66–3.59 Å
Ce ×4; neighbours 6 O at 2.24 Å
O ×8; neighbours 2 Ce at 2.24 Å, 4 Ba at 2.78–3.43 Å
O ×4; neighbours 2 Ce at 2.24 Å, 4 Ba at 2.66–3.59 Å
Volume 84.1 Å³ per formula unit, formation energy -404 kcal/mol

Tl4MgV4Te4O20
Space group P1 (No. 1), 33 atoms in the conventional cell
Cell: a = 6.967 Å, b = 8.069 Å, c = 9.079 Å, α = 87.33 °, β = 88.83 °, γ = 89.69 °
Mg ×1; neighbours 4 O at 1.91–2.26 Å
Tl ×1; neighbours 7 O at 2.74–3.09 Å
Tl ×1; neighbours 4 O at 2.29–2.76 Å
Tl ×1; neighbours 4 O at 2.53–2.75 Å
Tl ×1; neighbours 7 O at 2.68–3.11 Å
V ×1; neighbours 6 O at 1.64–2.46 Å
V ×1; neighbours 6 O at 1.63–2.69 Å
V ×1; neighbours 6 O at 1.66–2.19 Å
V ×1; neighbours 6 O at 1.66–2.28 Å
Te ×1; neighbours 3 O at 1.88–1.92 Å
Te ×1; neighbours 3 O at 1.85–1.91 Å
Te ×1; neighbours 3 O at 1.84–1.92 Å
Te ×1; neighbours 3 O at 1.87–1.92 Å
O ×1; neighbours 2 V at 1.79–1.88 Å, 2 Tl at 2.75–3.10 Å
O ×1; neighbours 1 Te at 1.88 Å, 1 Mg at 2.04 Å, 1 V at 2.69 Å, 1 Tl at 2.83 Å
O ×1; neighbours 2 V at 1.70–1.98 Å, 2 Tl at 2.92–2.98 Å
O ×1; neighbours 1 Te at 1.85 Å, 1 V at 2.19 Å, 2 Tl at 2.75–2.78 Å
O ×1; neighbours 1 V at 1.64 Å
O ×1; neighbours 2 V at 1.89–1.93 Å, 2 Tl at 2.29–2.69 Å
O ×1; neighbours 1 Te at 1.90 Å, 1 V at 2.08 Å, 1 Tl at 2.76 Å
O ×1; neighbours 1 V at 1.63 Å, 1 Tl at 3.07 Å
O ×1; neighbours 2 V at 1.82–2.00 Å, 1 Mg at 1.91 Å
O ×1; neighbours 1 Te at 1.92 Å, 1 V at 1.98 Å
O ×1; neighbours 1 Te at 1.89 Å, 1 V at 1.97 Å, 2 Tl at 2.74–3.11 Å
O ×1; neighbours 1 Te at 1.84 Å, 1 V at 2.46 Å, 2 Tl at 2.53–2.68 Å
O ×1; neighbours 1 Te at 1.88 Å, 1 V at 1.96 Å, 2 Tl at 2.68–3.09 Å
O ×1; neighbours 1 Te at 1.92 Å, 1 V at 1.93 Å
O ×1; neighbours 1 Te at 1.92 Å, 1 V at 2.05 Å, 1 Mg at 2.26 Å
O ×1; neighbours 1 V at 1.66 Å, 1 Tl at 2.50 Å
O ×1; neighbours 1 Te at 1.87 Å, 1 Mg at 2.09 Å, 1 V at 2.28 Å, 1 Tl at 2.88 Å
O ×1; neighbours 1 V at 1.66 Å, 1 Tl at 2.88 Å
O ×1; neighbours 1 Te at 1.90 Å, 1 V at 2.04 Å, 2 Tl at 2.53–2.74 Å
O ×1; neighbours 1 Te at 1.91 Å, 1 V at 1.93 Å
Volume 509.8 Å³ per formula unit, formation energy -1281 kcal/mol

Cs4Ag4MgTi2S8
Space group Cmmm (No. 65), 38 atoms in the conventional cell
Cell: a = 8.354 Å, b = 9.164 Å, c = 13.220 Å
Cs ×4; neighbours 8 S at 3.44–3.83 Å
Cs ×4; neighbours 8 S at 3.62–3.77 Å
Mg ×2; neighbours 4 S at 2.49 Å
Ti ×4; neighbours 4 S at 2.32–2.41 Å
Ag ×8; neighbours 4 S at 2.56–2.71 Å
S ×8; neighbours 1 Ti at 2.32 Å, 2 Ag at 2.56 Å, 4 Cs at 3.62–3.77 Å
S ×8; neighbours 1 Ti at 2.41 Å, 1 Mg at 2.49 Å, 2 Ag at 2.71 Å, 4 Cs at 3.44–3.83 Å
Volume 506.0 Å³ per formula unit, formation energy -436 kcal/mol

Ba2TbSnO6
Space group Fm-3m (No. 225), 40 atoms in the conventional cell
Cell: a = 8.383 Å
Ba ×8; neighbours 12 O at 2.96 Å
Tb ×4; neighbours 6 O at 2.14 Å
Sn ×4; neighbours 6 O at 2.06 Å
O ×24; neighbours 1 Sn at 2.06 Å, 1 Tb at 2.14 Å, 4 Ba at 2.96 Å
Volume 147.3 Å³ per formula unit, formation energy -692 kcal/mol